## Relaxed crystal structures (calculated, machine-learned potential, ±1.2 kcal/mol per atom)

### Li4VP2O8F2
Space group Pc (No. 7), 68 atoms in the conventional cell
Cell: a = 6.264 Å, b = 10.758 Å, c = 10.410 Å, β = 90.23 °
Li ×2; neighbours 1 F at 1.88 Å, 3 O at 1.95–2.08 Å
Li ×2; neighbours 4 O at 1.94–2.36 Å, 1 F at 2.03 Å
Li ×2; neighbours 4 O at 1.91–2.23 Å, 2 F at 2.20–2.25 Å
Li ×2; neighbours 4 O at 1.97–2.19 Å, 2 F at 2.21–2.24 Å
Li ×2; neighbours 4 O at 1.92–2.05 Å
Li ×2; neighbours 4 O at 1.91–2.23 Å, 1 F at 2.00 Å
Li ×2; neighbours 3 O at 1.86–2.16 Å, 1 F at 1.93 Å
Li ×2; neighbours 3 O at 1.90–2.17 Å, 2 F at 2.17–2.19 Å
V ×2; neighbours 4 O at 1.78–1.97 Å, 2 F at 1.86–1.92 Å
V ×2; neighbours 4 O at 1.83–1.94 Å, 2 F at 1.86–1.92 Å
P ×2; neighbours 4 O at 1.50–1.60 Å
P ×2; neighbours 4 O at 1.50–1.60 Å
P ×2; neighbours 4 O at 1.49–1.60 Å
P ×2; neighbours 4 O at 1.50–1.58 Å
O ×2; neighbours 1 P at 1.60 Å, 1 V at 1.86 Å, 1 Li at 2.16 Å
O ×2; neighbours 1 P at 1.60 Å, 1 V at 1.88 Å, 2 Li at 2.17–2.23 Å
O ×2; neighbours 1 P at 1.56 Å, 1 V at 1.92 Å, 1 Li at 2.07 Å
O ×2; neighbours 1 P at 1.56 Å, 1 V at 1.96 Å, 2 Li at 2.13–2.14 Å
O ×2; neighbours 1 P at 1.50 Å, 2 Li at 1.94 Å
O ×2; neighbours 1 P at 1.50 Å, 2 Li at 1.95–1.97 Å
O ×2; neighbours 1 P at 1.50 Å, 2 Li at 1.86–1.97 Å
O ×2; neighbours 1 P at 1.50 Å, 2 Li at 1.91 Å
O ×2; neighbours 1 P at 1.51 Å, 3 Li at 2.00–2.09 Å
O ×2; neighbours 1 P at 1.51 Å, 3 Li at 1.96–2.12 Å
O ×2; neighbours 1 P at 1.49 Å, 2 Li at 1.90–1.93 Å
O ×2; neighbours 1 P at 1.50 Å, 2 Li at 1.92 Å
O ×2; neighbours 1 P at 1.55 Å, 1 V at 1.97 Å, 2 Li at 2.16–2.23 Å
O ×2; neighbours 1 P at 1.53 Å, 1 V at 1.94 Å, 1 Li at 2.19 Å
O ×2; neighbours 1 P at 1.60 Å, 1 V at 1.78 Å, 1 Li at 2.36 Å
O ×2; neighbours 1 P at 1.58 Å, 1 V at 1.83 Å, 1 Li at 2.08 Å
F ×2; neighbours 1 V at 1.86 Å, 2 Li at 1.88–2.20 Å
F ×2; neighbours 1 V at 1.86 Å, 2 Li at 2.03–2.21 Å
F ×2; neighbours 1 V at 1.92 Å, 3 Li at 2.00–2.24 Å
F ×2; neighbours 1 V at 1.92 Å, 3 Li at 1.93–2.25 Å
Volume 175.4 Å³ per formula unit, formation energy -1056 kcal/mol

---

### Cs2SO4
Space group Pnma (No. 62), 28 atoms in the conventional cell
Cell: a = 13.097 Å, b = 6.076 Å, c = 7.949 Å
Cs ×4; neighbours 8 O at 2.94–3.41 Å
Cs ×4; neighbours 8 O at 3.01–3.51 Å
S ×4; neighbours 4 O at 1.48 Å
O ×4; neighbours 1 S at 1.48 Å, 4 Cs at 3.01–3.41 Å
O ×8; neighbours 1 S at 1.48 Å, 4 Cs at 3.06–3.51 Å
O ×4; neighbours 1 S at 1.49 Å, 4 Cs at 2.94–3.09 Å
Volume 158.2 Å³ per formula unit, formation energy -339 kcal/mol

---

### Li2CoMn2O8
Space group C2 (No. 5), 26 atoms in the conventional cell
Cell: a = 9.558 Å, b = 5.684 Å, c = 5.891 Å, β = 125.87 °
Li ×4; neighbours 4 O at 1.93 Å
Mn ×4; neighbours 6 O at 1.70–2.08 Å
Co ×2; neighbours 6 O at 1.83–1.91 Å
O ×4; neighbours 2 Mn at 1.70–2.08 Å, 1 Li at 1.94 Å
O ×4; neighbours 1 Co at 1.91 Å, 2 Mn at 1.92 Å, 1 Li at 1.93 Å
O ×4; neighbours 1 Mn at 1.79 Å, 1 Co at 1.86 Å, 1 Li at 1.93 Å
O ×4; neighbours 1 Co at 1.83 Å, 1 Mn at 1.84 Å, 1 Li at 1.93 Å
Volume 129.7 Å³ per formula unit, formation energy -447 kcal/mol

---

### Ag2ZnCd
Space group P4mm (No. 99), 4 atoms in the conventional cell
Cell: a = 3.248 Å, c = 6.439 Å
Zn ×1; neighbours 5 Ag at 2.67–3.02 Å, 4 Cd at 2.87 Å
Cd ×1; neighbours 6 Ag at 2.85–3.35 Å, 4 Zn at 2.87 Å, 4 Cd at 3.25 Å
Ag ×1; neighbours 4 Zn at 2.67 Å, 8 Ag at 2.83–3.25 Å, 2 Cd at 3.09–3.35 Å
Ag ×1; neighbours 8 Ag at 2.83–3.25 Å, 4 Cd at 2.85 Å, 1 Zn at 3.02 Å
Volume 67.9 Å³ per formula unit, formation energy -3 kcal/mol

---

### PrAl2
Space group Fd-3m (No. 227), 24 atoms in the conventional cell
Cell: a = 8.002 Å
Pr ×8; neighbours 12 Al at 3.32 Å, 4 Pr at 3.46 Å
Al ×16; neighbours 6 Al at 2.83 Å, 6 Pr at 3.32 Å
Volume 64.0 Å³ per formula unit, formation energy -40 kcal/mol
Same arrangement of atoms: HoAl2, TmAl2, YbIr2, PuNi2

---

### Mn3Fe4V6O24
Space group P-1 (No. 2), 37 atoms in the conventional cell
Cell: a = 6.679 Å, b = 8.139 Å, c = 9.752 Å, α = 105.51 °, β = 106.04 °, γ = 102.80 °
Mn ×2; neighbours 5 O at 2.07–2.13 Å
Mn ×1; neighbours 6 O at 2.10–2.34 Å
V ×2; neighbours 4 O at 1.63–1.76 Å
V ×2; neighbours 4 O at 1.68–1.76 Å
V ×2; neighbours 4 O at 1.66–1.76 Å
Fe ×2; neighbours 6 O at 1.94–2.08 Å
Fe ×2; neighbours 6 O at 1.89–2.08 Å
O ×2; neighbours 1 V at 1.72 Å, 1 Mn at 2.07 Å, 1 Fe at 2.08 Å
O ×2; neighbours 1 V at 1.69 Å, 1 Fe at 1.89 Å
O ×2; neighbours 1 V at 1.66 Å, 1 Fe at 1.98 Å
O ×2; neighbours 1 V at 1.63 Å, 1 Mn at 2.10 Å
O ×2; neighbours 1 V at 1.76 Å, 1 Fe at 2.06 Å, 1 Mn at 2.12 Å
O ×2; neighbours 1 V at 1.76 Å, 1 Fe at 2.01 Å, 1 Mn at 2.16 Å
O ×2; neighbours 1 V at 1.74 Å, 1 Fe at 1.98 Å, 1 Mn at 2.13 Å
O ×2; neighbours 1 V at 1.68 Å, 1 Fe at 1.94 Å
O ×2; neighbours 1 V at 1.73 Å, 1 Fe at 2.00 Å, 1 Mn at 2.13 Å
O ×2; neighbours 1 V at 1.75 Å, 2 Fe at 1.99–2.08 Å
O ×2; neighbours 1 V at 1.72 Å, 2 Mn at 2.07–2.34 Å
O ×2; neighbours 1 V at 1.76 Å, 2 Fe at 2.01–2.04 Å
Volume 465.3 Å³ per formula unit, formation energy -1857 kcal/mol